## Crystal structures (calculated, ±1.2 kcal/mol per atom)

Na3Co2SbO6
Space group C2/m (No. 12), 24 atoms in the conventional cell
Cell: a = 5.344 Å, b = 9.238 Å, c = 5.608 Å, β = 108.59 °
Na ×2 at 0.5000 0.0000 0.0000; neighbours 6 O at 2.33–2.46 Å
Na ×4 at 0.5000 0.3263 0.0000; neighbours 6 O at 2.34–2.40 Å
Co ×4 at 0.5000 0.1661 0.5000; neighbours 6 O at 2.13 Å
Sb ×2 at 0.0000 0.0000 0.5000; neighbours 6 O at 2.00 Å
O ×4 at 0.7550 0.0000 0.7047; neighbours 1 Sb at 2.00 Å, 2 Co at 2.13 Å, 3 Na at 2.38–2.46 Å
O ×8 at 0.7746 0.1572 0.2941; neighbours 1 Sb at 2.00 Å, 2 Co at 2.14 Å, 3 Na at 2.33–2.40 Å
Volume 131.2 Å³ per formula unit, formation energy -482 kcal/mol

NaCo2Se2O7
Space group Pnma (No. 62), 48 atoms in the conventional cell
Cell: a = 13.267 Å, b = 5.958 Å, c = 8.142 Å
Na ×4 at 0.2410 0.7500 0.1288; neighbours 6 O at 2.23–2.96 Å
Co ×4 at 0.0000 0.5000 0.5000; neighbours 6 O at 1.85–2.16 Å
Co ×4 at 0.1131 0.7500 0.7728; neighbours 6 O at 2.03–2.13 Å
Se ×4 at 0.3260 0.7500 0.7745; neighbours 3 O at 1.69–1.73 Å
Se ×4 at 0.4717 0.7500 0.3784; neighbours 3 O at 1.68–1.71 Å
O ×8 at 0.0127 0.0278 0.7487; neighbours 1 Se at 1.71 Å, 2 Co at 2.04–2.13 Å
O ×8 at 0.2404 0.5417 0.7981; neighbours 1 Se at 1.69 Å, 1 Co at 2.11 Å, 2 Na at 2.23–2.96 Å
O ×4 at 0.3840 0.7500 0.9652; neighbours 1 Se at 1.73 Å, 2 Co at 2.16 Å, 1 Na at 2.32 Å
O ×4 at 0.0828 0.7500 0.0236; neighbours 1 Se at 1.68 Å, 1 Co at 2.08 Å, 1 Na at 2.27 Å
O ×4 at 0.0803 0.7500 0.5296; neighbours 3 Co at 1.85–2.03 Å
Volume 160.9 Å³ per formula unit, formation energy -337 kcal/mol

Na2SrCoV2O8
Space group P2_1/c (No. 14), 56 atoms in the conventional cell
Cell: a = 13.603 Å, b = 5.462 Å, c = 9.531 Å, β = 90.09 °
Na ×4 at 0.9175 0.4737 0.8184; neighbours 8 O at 2.26–3.00 Å
Na ×4 at 0.5830 0.5292 0.1483; neighbours 8 O at 2.27–2.91 Å
Sr ×4 at 0.7507 0.5614 0.4590; neighbours 10 O at 2.51–3.06 Å
V ×4 at 0.6353 0.4624 0.8157; neighbours 4 O at 1.68–1.73 Å
V ×4 at 0.8649 0.4810 0.1484; neighbours 4 O at 1.68–1.73 Å
Co ×2 at 0.5000 0.5000 0.5000; neighbours 6 O at 2.02–2.18 Å
Co ×2 at 0.0000 0.5000 0.5000; neighbours 6 O at 2.05–2.10 Å
O ×4 at 0.6172 0.4957 0.6369; neighbours 1 V at 1.73 Å, 1 Co at 2.06 Å, 1 Sr at 2.51 Å, 2 Na at 2.64–2.91 Å
O ×4 at 0.5743 0.6873 0.9065; neighbours 1 V at 1.72 Å, 1 Co at 2.18 Å, 3 Na at 2.46–2.91 Å, 1 Sr at 2.81 Å
O ×4 at 0.8796 0.1883 0.0823; neighbours 1 V at 1.73 Å, 1 Co at 2.09 Å, 2 Na at 2.47–3.00 Å, 1 Sr at 2.51 Å
O ×4 at 0.9175 0.6920 0.0380; neighbours 1 V at 1.72 Å, 1 Co at 2.05 Å, 2 Na at 2.41–2.78 Å, 1 Sr at 2.74 Å
O ×4 at 0.9259 0.4894 0.3062; neighbours 1 V at 1.72 Å, 1 Co at 2.10 Å, 3 Na at 2.45–2.94 Å, 1 Sr at 2.82 Å
O ×4 at 0.5866 0.1865 0.8658; neighbours 1 V at 1.71 Å, 1 Co at 2.02 Å, 2 Na at 2.39–2.78 Å, 1 Sr at 2.76 Å
O ×4 at 0.7544 0.4722 0.8629; neighbours 1 V at 1.68 Å, 1 Na at 2.26 Å, 2 Sr at 2.71–3.06 Å
O ×4 at 0.7475 0.5608 0.1811; neighbours 1 V at 1.68 Å, 1 Na at 2.27 Å, 2 Sr at 2.65–2.96 Å
Volume 177.0 Å³ per formula unit, formation energy -793 kcal/mol

Na6CoS4
Space group P6_3mc (No. 186), 22 atoms in the conventional cell
Cell: a = 8.854 Å, c = 6.841 Å
Na ×6 at 0.8529 0.7059 0.0401; neighbours 4 S at 2.72–2.88 Å
Na ×6 at 0.4688 0.9376 0.8676; neighbours 6 S at 2.80–3.40 Å
Co ×2 at 0.3333 0.6667 0.2512; neighbours 4 S at 2.34 Å
S ×6 at 0.1884 0.3767 0.1440; neighbours 1 Co at 2.34 Å, 7 Na at 2.72–3.12 Å
S ×2 at 0.6667 0.3333 0.0933; neighbours 1 Co at 2.34 Å, 9 Na at 2.80–3.40 Å
Volume 232.2 Å³ per formula unit, formation energy -292 kcal/mol

Na2CoSe2
Space group Ibam (No. 72), 20 atoms in the conventional cell
Cell: a = 6.575 Å, b = 11.635 Å, c = 6.015 Å
Na ×8 at 0.3442 0.8587 0.0000; neighbours 6 Se at 2.89–3.68 Å
Co ×4 at 0.5000 0.5000 0.7500; neighbours 4 Se at 2.44 Å
Se ×8 at 0.7130 0.6125 0.5000; neighbours 2 Co at 2.44 Å, 6 Na at 2.89–3.68 Å
Volume 115.0 Å³ per formula unit, formation energy -101 kcal/mol

Na6CoSe4
Space group P6_3mc (No. 186), 22 atoms in the conventional cell
Cell: a = 9.234 Å, c = 7.104 Å
Na ×6 at 0.8520 0.7041 0.0330; neighbours 4 Se at 2.83–2.99 Å
Na ×6 at 0.4705 0.9410 0.8592; neighbours 6 Se at 2.92–3.53 Å
Co ×2 at 0.6667 0.3333 0.7421; neighbours 4 Se at 2.45 Å
Se ×2 at 0.6667 0.3333 0.0877; neighbours 1 Co at 2.45 Å, 9 Na at 2.92–3.53 Å
Se ×6 at 0.8125 0.6250 0.6341; neighbours 1 Co at 2.45 Å, 7 Na at 2.83–3.24 Å
Volume 262.3 Å³ per formula unit, formation energy -279 kcal/mol

NbCo2
Space group P6_3/mmc (No. 194), 24 atoms in the conventional cell
Cell: a = 4.761 Å, c = 15.511 Å
Nb ×4 at 0.0000 0.0000 0.9079; neighbours 12 Co at 2.78–2.80 Å, 4 Nb at 2.86–2.92 Å
Nb ×4 at 0.6667 0.3333 0.1557; neighbours 12 Co at 2.78–2.79 Å, 4 Nb at 2.92 Å
Co ×4 at 0.6667 0.3333 0.8739; neighbours 6 Co at 2.38 Å, 6 Nb at 2.79 Å
Co ×6 at 0.5000 0.0000 0.0000; neighbours 6 Co at 2.38 Å, 6 Nb at 2.78 Å
Co ×6 at 0.8359 0.6718 0.7500; neighbours 6 Co at 2.34–2.42 Å, 6 Nb at 2.79 Å
Volume 38.1 Å³ per formula unit, formation energy -12 kcal/mol

NbCo
Space group Pm-3m (No. 221), 2 atoms in the conventional cell
Cell: a = 3.075 Å
Nb ×1 at 0.0000 0.0000 0.0000; neighbours 8 Co at 2.66 Å, 6 Nb at 3.07 Å
Co ×1 at 0.5000 0.5000 0.5000; neighbours 8 Nb at 2.66 Å, 6 Co at 3.07 Å
Volume 29.1 Å³ per formula unit, formation energy -3 kcal/mol

* * *

## Crystal structure (±0.03 eV per atom)

### Co3NbO8
Space group P6_3mc (No. 186), 24 atoms in the conventional cell
Cell: a = 5.616 Å, c = 9.039 Å
Nb ×2 at 0.6667 0.3333 0.5004; neighbours 6 O at 1.89–2.11 Å
Co ×6 at 0.3379 0.1689 0.7846; neighbours 6 O at 1.85–1.92 Å
O ×6 at 0.3264 0.1632 0.4002; neighbours 1 Nb at 1.89 Å, 2 Co at 1.92 Å
O ×6 at 0.5169 0.4831 0.6693; neighbours 2 Co at 1.85 Å, 1 Nb at 2.11 Å
O ×2 at 0.6667 0.3333 0.8906; neighbours 3 Co at 1.86 Å
O ×2 at 0.0000 0.0000 0.6888; neighbours 3 Co at 1.86 Å
Volume 123.4 Å³ per formula unit, formation energy -17.83 eV per formula unit
Same arrangement of atoms: Mn3SnO8, Co3CrO8, Co3VO8, Co3WO8